# Crystal structures of InSe (computed, from a machine-learned potential, ±1.3 kJ/mol)

A) P-6m2, 57.5 Å³ per formula unit, energy above the lowest 0.0 kJ/mol; a = 3.997 Å, c = 16.614 Å
   In (0.333, 0.667, 0.583): 3 Se at 2.63 Å, 1 In at 2.76 Å
   In (0.667, 0.333, 0.917): 3 Se at 2.63 Å, 1 In at 2.76 Å
   Se (0.000, 0.000, 0.841): 3 In at 2.63 Å
   Se (0.667, 0.333, 0.659): 3 In at 2.63 Å
B) C2/m, 52.1 Å³ per formula unit, energy above the lowest 2.2 kJ/mol; a = 11.609 Å, b = 4.073 Å, c = 4.701 Å, β = 110.3 °
   In (0.112, 0.000, 0.960): 3 Se at 2.66 Å, 1 In at 2.76 Å
   Se (0.342, 0.000, 0.351): 3 In at 2.66 Å
C) P6_3/mmc, 57.7 Å³ per formula unit, energy above the lowest 0.1 kJ/mol; a = 3.996 Å, c = 16.690 Å
   In (0.333, 0.667, 0.333): 3 Se at 2.63 Å, 1 In at 2.76 Å
   Se (0.333, 0.667, 0.592): 3 In at 2.63 Å
D) R3m, 57.4 Å³ per formula unit, energy above the lowest 0.0 kJ/mol; a = 3.996 Å, c = 24.921 Å
   In (0.000, 0.000, 0.112): 3 Se at 2.63 Å, 1 In at 2.76 Å
   In (0.000, 0.000, 0.001): 3 Se at 2.63 Å, 1 In at 2.76 Å
   Se (0.333, 0.667, 0.283): 3 In at 2.63 Å
   Se (0.667, 0.333, 0.162): 3 In at 2.63 Å